Relaxed crystal structures (calculated, machine-learned potential, ±6 kJ/mol per atom)

Pu2Zn17
Space group P6_3/mmc (No. 194), 38 atoms in the conventional cell
Cell: a = 8.942 Å, c = 8.763 Å
Pu ×2 at 0.0000 0.0000 0.2500; neighbours 18 Zn at 3.13–3.46 Å, 2 Pu at 4.38 Å
Pu ×2 at 0.6667 0.3333 0.7500; neighbours 20 Zn at 3.07–3.39 Å
Zn ×4 at 0.6667 0.3333 0.3991; neighbours 13 Zn at 2.61–2.96 Å, 1 Pu at 3.07 Å
Zn ×6 at 0.5000 0.0000 0.5000; neighbours 10 Zn at 2.59–2.73 Å, 2 Pu at 3.39 Å
Zn ×12 at 0.3680 0.0386 0.2500; neighbours 10 Zn at 2.59–2.96 Å, 2 Pu at 3.13–3.18 Å
Zn ×12 at 0.8378 0.6755 0.5216; neighbours 9 Zn at 2.54–2.86 Å, 3 Pu at 3.21–3.46 Å
Volume 303.4 Å³ per formula unit, formation energy -381 kJ/mol

---

ErAuSn
Space group P6_3mc (No. 186), 6 atoms in the conventional cell
Cell: a = 4.593 Å, c = 7.294 Å
Er ×2 at 0.0000 0.0000 0.4852; neighbours 6 Au at 2.95–3.54 Å, 6 Sn at 3.11–3.34 Å, 8 Er at 3.65–4.59 Å
Sn ×2 at 0.3333 0.6667 0.7073; neighbours 4 Au at 2.75–2.92 Å, 6 Er at 3.11–3.34 Å
Au ×2 at 0.6667 0.3333 0.8075; neighbours 4 Sn at 2.75–2.92 Å, 6 Er at 2.95–3.54 Å
Volume 66.6 Å³ per formula unit, formation energy -262 kJ/mol

Crystal structures of Pu2Zn17 (±7 meV/atom)

a) P6_3/mmc, 303.4 Å³ per formula unit, relative energy 1 meV/atom
   Pu: 18 Zn at 3.13–3.46 Å, 2 Pu at 4.38 Å
   Pu: 20 Zn at 3.07–3.39 Å
   Zn: 13 Zn at 2.61–2.96 Å, 1 Pu at 3.07 Å
   Zn: 10 Zn at 2.59–2.73 Å, 2 Pu at 3.39 Å
   Zn: 10 Zn at 2.59–2.96 Å, 2 Pu at 3.13–3.18 Å
   Zn: 9 Zn at 2.54–2.86 Å, 3 Pu at 3.21–3.46 Å

b) R-3m, 303.2 Å³ per formula unit, relative energy 0 meV/atom
   Pu: 19 Zn at 3.10–3.44 Å, 1 Pu at 4.32 Å
   Zn: 10 Zn at 2.58–2.73 Å, 2 Pu at 3.40 Å
   Zn: 10 Zn at 2.58–2.96 Å, 2 Pu at 3.16 Å
   Zn: 9 Zn at 2.54–2.85 Å, 3 Pu at 3.19–3.44 Å
   Zn: 13 Zn at 2.63–2.96 Å, 1 Pu at 3.10 Å

Crystal structures of Pu3Zr

a) P6_3/mmc, 100.6 Å³ per formula unit, relative energy 40 meV/atom
   Pu: 12 Pu at 3.25–4.63 Å, 4 Zr at 3.28 Å
   Zr: 12 Pu at 3.28 Å
b) I4/mmm, 98.1 Å³ per formula unit, relative energy 0 meV/atom
   Pu: 14 Pu at 3.26–4.61 Å, 4 Zr at 3.26 Å
   Pu: 4 Zr at 3.26 Å, 12 Pu at 3.26–4.61 Å
   Zr: 12 Pu at 3.26 Å

RbX in Pm-3m (No. 221): X = F, Cl, Br and I (±0.03 eV/atom)

| compound | a (Å) | X–Rb distance (Å) | formation energy from the elements (eV/atom) |
| --- | --- | --- | --- |
| RbF | 3.347 | 2.90 | −2.832 |
| RbCl | 3.875 | 3.36 | −2.241 |
| RbBr | 4.060 | 3.52 | −1.997 |
| RbI | 4.338 | 3.76 | −1.711 |

Rb2J in Fm-3m (No. 225): J = O, S and Se (±3 kJ/mol per atom)

compound  a (Å)  J–Rb distance (Å)  formation energy (kJ/mol)
Rb2O      6.703  2.90               -324
Rb2S      7.688  3.33               -351
Rb2Se     7.951  3.44               -362

Relaxed crystal structure (±0.6 kJ/mol per atom)

Rb
Space group P1 (No. 1), 26 atoms in the conventional cell
Cell: a = 9.427 Å, b = 9.448 Å, c = 29.169 Å, α = 84.84 °, β = 81.42 °, γ = 62.00 °
Rb ×1 at 0.2718 0.4244 0.1080
Rb ×1 at 0.6049 0.6991 0.8906
Rb ×1 at 0.2825 0.1817 0.5728
Rb ×1 at 0.9546 0.1944 0.2005
Rb ×1 at 0.4350 0.9480 0.7317
Rb ×1 at 0.7715 0.9233 0.1078
Rb ×1 at 0.1045 0.1987 0.8915
Rb ×1 at 0.2591 0.7397 0.5039
Rb ×1 at 0.7590 0.2396 0.5041
Rb ×1 at 0.1150 0.6561 0.9566
Rb ×1 at 0.9352 0.4479 0.7317
Rb ×1 at 0.1267 0.4161 0.4154
Rb ×1 at 0.1260 0.9496 0.3522
Rb ×1 at 0.8750 0.0462 0.6548
Rb ×1 at 0.4436 0.1772 0.2603
Rb ×1 at 0.4556 0.6950 0.2006
Rb ×1 at 0.4761 0.3688 0.8058
Rb ×1 at 0.3760 0.5471 0.6549
Rb ×1 at 0.9773 0.8700 0.8057
Rb ×1 at 0.7821 0.6814 0.5724
Rb ×1 at 0.9442 0.6766 0.2604
Rb ×1 at 0.6273 0.9179 0.4152
Rb ×1 at 0.6257 0.4501 0.3523
Rb ×1 at 0.6146 0.1561 0.9564
Rb ×1 at 0.2786 0.9478 0.0473
Rb ×1 at 0.7781 0.4473 0.0471
Volume 87.2 Å³ per formula unit, formation energy 0 kJ/mol

Rb3E in Pm-3m (No. 221): E = Sm, Gd, Dy and Tm (±1.2 kcal/mol per atom)

compound  a (Å)  volume per formula unit (Å³)  formation energy from the elements (kcal/mol)
Rb3Sm     6.722  303.8                         21
Rb3Gd     6.362  257.6                         54
Rb3Dy     6.703  301.1                         46
Rb3Tm     6.616  289.6                         31

Relaxed crystal structure (±0.15 kcal/mol per atom)

### Rb
Space group P-1 (No. 2), 8 atoms in the conventional cell
Cell: a = 9.811 Å, b = 9.817 Å, c = 9.909 Å, α = 119.22 °, β = 119.21 °, γ = 90.82 °
Rb ×2 at 0.7503 0.2526 0.9987; neighbours 12 Rb at 4.89–5.01 Å
Rb ×2 at 0.7470 0.7500 0.9979; neighbours 12 Rb at 4.89–5.01 Å
Rb ×2 at 0.2475 0.7507 0.5010; neighbours 12 Rb at 4.88–5.01 Å
Rb ×2 at 0.7512 0.7525 0.5032; neighbours 12 Rb at 4.88–5.01 Å
Volume 85.7 Å³ per formula unit, formation energy 0 kcal/mol

Rb2AX5, space group Pnma: distance from A to its nearest neighbours in Å

| A \ X | F | Cl | Br | I |
| --- | --- | --- | --- | --- |
| La | 2.32 | 2.80 | 2.95 | 3.19 |
| Ce |  | 2.77 | 2.92 | 3.16 |
| Pr |  | 2.75 | 2.90 | 3.15 |
| Nd |  | 2.73 | 2.89 | 3.12 |
| Sm |  | 2.71 | 2.86 |  |
| Eu | 2.23 | 2.69 |  |  |

Rb3T in I4/mmm (No. 139): T = Na, K and Cs (±5 kJ/mol per atom)

compound,a (Å),c (Å),T–Rb distance (Å),formation energy (kJ/mol)
Rb3Na,6.678,12.827,4.63,9
Rb3K,6.945,13.837,4.90,1
Rb3Cs,7.148,14.236,5.04,0